Crystal structures of Li4Co3O7 (calculated, ±2 kcal/mol)

A) P-1, 110.2 Å³ per formula unit, energy above the lowest 0.0 kcal/mol
   Li: 6 O at 1.97–2.17 Å
   Co: 6 O at 1.85–1.93 Å
   O: 2 to 3 Co at 1.85–1.93 Å, 3 to 4 Li at 1.97–2.17 Å
B) P-1, 110.7 Å³ per formula unit, energy above the lowest 5.2 kcal/mol
   Li: 6 O at 1.96–2.15 Å
   Co: 6 O at 1.77–1.96 Å
   O: 1 to 3 Co at 1.77–1.96 Å, 3 to 5 Li at 1.96–2.15 Å
C) C2/m, 110.7 Å³ per formula unit, energy above the lowest 4.5 kcal/mol
   Li: 6 O at 1.96–2.18 Å
   Co: 6 O at 1.77–1.97 Å
   O: 1 to 3 Co at 1.77–1.97 Å, 3 to 5 Li at 1.96–2.18 Å
D) R-3m, 112.1 Å³ per formula unit, energy above the lowest 22.2 kcal/mol
   Li: 6 O at 2.01–2.17 Å
   Co: 6 O at 1.90–1.92 Å
   O: 0 to 3 Co at 1.90–1.92 Å, 3 to 6 Li at 2.01–2.17 Å
E) R-3, 110.1 Å³ per formula unit, energy above the lowest 0.7 kcal/mol
   Li: 6 O at 2.01–2.13 Å
   Co: 6 O at 1.87–1.93 Å
   O: 2 to 3 Co at 1.87–1.93 Å, 3 to 4 Li at 2.01–2.13 Å
F) C2, 110.8 Å³ per formula unit, energy above the lowest 5.2 kcal/mol
   Li: 6 O at 1.95–2.15 Å
   Co: 6 O at 1.77–1.96 Å
   O: 1 to 3 Co at 1.77–1.96 Å, 3 to 5 Li at 1.95–2.15 Å

* * *

Crystal structures of Li4Co3OF11 (±3 kcal/mol)

1) P1, 206.9 Å³ per formula unit, energy above the lowest 0.0 kcal/mol
   Li: 4 F at 1.82–1.98 Å
   Co: 5 to 6 F at 1.86–2.06 Å, 0 to 1 O at 1.75 Å
   O: 2 Co at 1.75 Å
   F: 0 to 3 Li at 1.82–1.98 Å, 1 to 2 Co at 1.86–2.06 Å
2) P1, 193.5 Å³ per formula unit, energy above the lowest 5.9 kcal/mol
   Li: 4 to 6 F at 1.80–2.34 Å
   Co: 1 O at 1.82–1.97 Å, 5 F at 1.84–2.12 Å
   O: 3 Co at 1.82–1.97 Å
   F: 1 to 2 Co at 1.84–2.12 Å, 0 to 3 Li at 1.80–2.34 Å

* * *

Crystal structures of Li4Co3TiO8 (±10 kJ/mol)

a) P1, 174.4 Å³ per formula unit, relative energy 161.7 kJ/mol; a = 4.982 Å, b = 5.505 Å, c = 6.360 Å, α = 89.8 °, β = 89.7 °, γ = 89.8 °
   Li: 4 O at 1.90–2.02 Å
   Ti: 4 O at 1.80–1.84 Å
   Co: 4 O at 1.80–1.97 Å
   O: 0 to 1 Ti at 1.80–1.84 Å, 1 to 2 Co at 1.80–1.97 Å, 2 Li at 1.90–2.02 Å

b) C2/m, 134.8 Å³ per formula unit, relative energy 0.0 kJ/mol; a = 10.106 Å, b = 5.663 Å, c = 10.009 Å, β = 109.8 °
   Li: 6 O at 2.00–2.26 Å
   Ti: 6 O at 1.87–2.04 Å
   Co: 6 O at 1.91–2.14 Å
   O: 2 to 3 Co at 1.91–2.14 Å, 3 Li at 2.00–2.26 Å, 0 to 1 Ti at 1.87–2.04 Å

c) P2_1/m, 134.9 Å³ per formula unit, relative energy 1.9 kJ/mol; a = 5.799 Å, b = 5.663 Å, c = 8.219 Å, β = 90.6 °
   Li: 6 O at 1.98–2.26 Å
   Ti: 6 O at 1.87–2.04 Å
   Co: 6 O at 1.92–2.14 Å
   O: 2 to 3 Co at 1.92–2.14 Å, 3 Li at 1.98–2.26 Å, 0 to 1 Ti at 1.87–2.04 Å

* * *

Crystal structures of Li4Co3V5O16 (±18 kJ/mol)

1) P1, 276.0 Å³ per formula unit, relative energy 4.8 kJ/mol; a = 5.785 Å, b = 5.804 Å, c = 9.472 Å, α = 89.2 °, β = 89.4 °, γ = 60.2 °
   Li: 4 O at 1.81–2.03 Å
   V: 6 O at 1.69–2.40 Å, 0 to 2 Co at 2.70–2.73 Å, 0 to 1 V at 2.87 Å
   Co: 6 O at 1.96–2.18 Å, 1 to 2 V at 2.70–2.73 Å
   O: 1 to 3 V at 1.69–2.40 Å, 1 Li at 1.81–2.03 Å, 0 to 2 Co at 1.96–2.18 Å

2) Cm, 277.5 Å³ per formula unit, relative energy 0.0 kJ/mol; a = 10.056 Å, b = 5.824 Å, c = 9.479 Å, β = 91.5 °
   Li: 4 O at 1.80–2.03 Å
   V: 6 O at 1.71–2.30 Å, 0 to 2 Co at 2.71 Å
   Co: 6 O at 1.96–2.18 Å, 1 to 2 V at 2.71 Å
   O: 1 to 3 V at 1.71–2.30 Å, 1 Li at 1.80–2.03 Å, 0 to 2 Co at 1.96–2.18 Å